# Crystal structures (calculated, machine-learned potential, ±0.05 eV per atom)

### Sc4C3
Space group I-43d (No. 220), 28 atoms in the conventional cell
Cell: a = 7.182 Å
Sc ×16 at 0.6998 0.3002 0.8002; neighbours 6 C at 2.25–2.76 Å, 11 Sc at 2.96–3.27 Å
C ×12 at 0.7500 0.3750 0.5000; neighbours 8 Sc at 2.25–2.76 Å
Volume 92.6 Å³ per formula unit, formation energy -4.51 eV per formula unit

### Sc2C
Space group P-3m1 (No. 164), 3 atoms in the conventional cell
Cell: a = 3.318 Å, c = 5.578 Å
Sc ×2 at 0.6667 0.3333 0.7207; neighbours 3 C at 2.28 Å, 12 Sc at 3.12–3.66 Å
C ×1 at 0.0000 0.0000 0.5000; neighbours 6 Sc at 2.28 Å
Volume 53.2 Å³ per formula unit, formation energy -1.58 eV per formula unit

### Sc2C3
Space group I-43d (No. 220), 40 atoms in the conventional cell
Cell: a = 7.648 Å
Sc ×16 at 0.5498 0.0498 0.4502; neighbours 9 C at 2.33–2.63 Å, 11 Sc at 3.16–3.48 Å
C ×24 at 0.7500 0.2879 0.5000; neighbours 1 C at 1.33 Å, 6 Sc at 2.33–2.63 Å
Volume 55.9 Å³ per formula unit, formation energy -1.82 eV per formula unit


# Crystal structure (±5 kJ/mol per atom)

ScC
Space group F-43m (No. 216), 8 atoms in the conventional cell
Cell: a = 5.095 Å
Sc ×4 at 0.5000 0.5000 0.0000
C ×4 at 0.2500 0.2500 0.7500
Volume 33.1 Å³ per formula unit, formation energy 85 kJ/mol